ZrSeO polymorphs (calculated, ±7 meV/atom)

1) P2_13, 48.8 Å³ per formula unit, relative energy 17 meV/atom
   Zr: 3 O at 2.10 Å, 7 Se at 2.67–3.66 Å
   Se: 7 Zr at 2.67–3.66 Å
   O: 3 Zr at 2.10 Å
2) P4/nmm, 43.9 Å³ per formula unit, relative energy 0 meV/atom
   Zr: 4 O at 2.20 Å, 6 Se at 2.85–3.67 Å
   Se: 6 Zr at 2.85–3.67 Å
   O: 4 Zr at 2.20 Å


ZrSi polymorphs

a) I4_1/amd, 36.8 Å³ per formula unit, energy above the lowest 946 meV/atom; a = 5.141 Å, c = 5.566 Å; origin choice 2
   Zr (0.000, 0.750, 0.125): 6 Si at 2.78–2.92 Å, 4 Zr at 2.92 Å
   Si (0.500, 0.250, 0.125): 6 Zr at 2.78–2.92 Å

b) Pnma, 34.8 Å³ per formula unit, energy above the lowest 2 meV/atom; a = 6.985 Å, b = 3.761 Å, c = 5.292 Å
   Zr (0.676, 0.750, 0.125): 7 Si at 2.72–2.92 Å, 10 Zr at 3.36–3.76 Å
   Si (0.543, 0.750, 0.639): 2 Si at 2.46 Å, 7 Zr at 2.72–2.92 Å

c) Cmcm, 34.7 Å³ per formula unit, energy above the lowest 0 meV/atom; a = 3.753 Å, b = 9.899 Å, c = 3.734 Å
   Zr (0.500, 0.355, 0.750): 7 Si at 2.73–2.91 Å, 10 Zr at 3.36–3.75 Å
   Si (0.500, 0.079, 0.750): 2 Si at 2.44 Å, 7 Zr at 2.73–2.91 Å


ZrSiO4 polymorphs (±4 kJ/mol)

1) I4_1/a, 58.2 Å³ per formula unit, relative energy 33.7 kJ/mol; a = 4.718 Å, c = 10.453 Å; origin choice 2
   Zr (0.500, 0.250, 0.375): 8 O at 2.14–2.25 Å
   Si (0.500, 0.250, 0.875): 4 O at 1.65 Å
   O (0.259, 0.407, 0.547): 1 Si at 1.65 Å, 2 Zr at 2.14–2.25 Å
2) P2/c, 56.8 Å³ per formula unit, relative energy 104.1 kJ/mol; a = 4.647 Å, b = 5.081 Å, c = 4.867 Å, β = 98.7 °
   Zr (0.500, 0.722, 0.750): 8 O at 2.04–2.47 Å
   Si (0.000, 0.833, 0.250): 6 O at 1.70–1.88 Å
   O (0.248, 0.605, 0.391): 1 Si at 1.70 Å, 2 Zr at 2.04–2.20 Å
   O (0.219, 0.922, 0.985): 2 Si at 1.82–1.88 Å, 2 Zr at 2.12–2.47 Å
3) I4_1/amd, 64.8 Å³ per formula unit, relative energy 0.0 kJ/mol; a = 6.593 Å, c = 5.961 Å; origin choice 2
   Zr (0.000, 0.250, 0.875): 8 O at 2.13–2.26 Å
   Si (0.000, 0.250, 0.375): 4 O at 1.62 Å
   O (0.000, 0.066, 0.195): 1 Si at 1.62 Å, 2 Zr at 2.13–2.26 Å